Relaxed crystal structures (calculated, ±4 kJ/mol per atom)

### K4Br2O
Space group I4/mmm (No. 139), 14 atoms in the conventional cell
Cell: a = 5.101 Å, c = 16.380 Å
K ×4; neighbours 1 O at 2.55 Å, 5 Br at 3.27–3.61 Å
K ×4; neighbours 2 O at 2.55 Å, 4 Br at 3.48 Å
Br ×4; neighbours 9 K at 3.27–3.61 Å
O ×2; neighbours 6 K at 2.55 Å
Volume 213.1 Å³ per formula unit, formation energy -1124 kJ/mol
Same arrangement of atoms: Ba2ZrS4, Rb2MnF4, Cs2CaF4, Rb2MnCl4

---

### K2PtBr4O2
Space group P2_1/c (No. 14), 18 atoms in the conventional cell
Cell: a = 4.460 Å, b = 12.505 Å, c = 8.243 Å, β = 91.98 °
K ×4; neighbours 2 O at 2.68 Å, 4 Br at 3.34–3.44 Å
Pt ×2; neighbours 4 Br at 2.41 Å
Br ×4; neighbours 1 O at 1.77 Å, 1 Pt at 2.41 Å
Br ×4; neighbours 1 Pt at 2.43 Å, 4 K at 3.34–3.44 Å
O ×4; neighbours 1 Br at 1.77 Å, 2 K at 2.68 Å
Volume 229.7 Å³ per formula unit, formation energy -652 kJ/mol

---

### K8Rh3Br18O10
Space group P2_1/c (No. 14), 78 atoms in the conventional cell
Cell: a = 10.402 Å, b = 14.195 Å, c = 14.102 Å, β = 90.21 °
K ×4; neighbours 1 O at 2.89 Å, 9 Br at 3.27–4.02 Å
K ×4; neighbours 2 O at 3.00–3.16 Å, 9 Br at 3.22–3.89 Å
K ×4; neighbours 2 O at 2.98–3.26 Å, 9 Br at 3.25–3.96 Å
K ×4; neighbours 1 O at 3.08 Å, 9 Br at 3.22–4.10 Å
Rh ×2; neighbours 6 Br at 2.47–2.49 Å
Rh ×4; neighbours 6 Br at 2.45–2.49 Å
Br ×4; neighbours 1 Rh at 2.49 Å, 4 K at 3.31–4.02 Å
Br ×4; neighbours 1 Rh at 2.47 Å, 4 K at 3.22–3.27 Å
Br ×4; neighbours 1 Rh at 2.49 Å, 4 K at 3.34–3.96 Å
Br ×4; neighbours 1 Rh at 2.47 Å, 4 K at 3.39–3.66 Å
Br ×4; neighbours 1 Rh at 2.48 Å, 4 K at 3.35–3.89 Å
Br ×4; neighbours 1 Rh at 2.49 Å, 4 K at 3.45–3.68 Å
Br ×4; neighbours 1 Rh at 2.46 Å, 4 K at 3.29–3.48 Å
Br ×4; neighbours 1 Rh at 2.46 Å, 4 K at 3.29–3.45 Å
Br ×4; neighbours 1 Rh at 2.45 Å, 4 K at 3.59–4.10 Å
O ×4; neighbours 1 O at 1.29 Å, 2 K at 2.89–2.98 Å
O ×4; neighbours 1 O at 1.28 Å, 2 K at 3.00–3.26 Å
O ×4; neighbours 1 O at 1.21 Å, 1 K at 3.08 Å
O ×4; neighbours 2 O at 1.28 Å
O ×4; neighbours 1 O at 1.21 Å, 1 K at 3.16 Å
Volume 1041.2 Å³ per formula unit, formation energy -3330 kJ/mol

---

### K8Rh3Br18O10
Space group P2/m (No. 10), 78 atoms in the conventional cell
Cell: a = 13.948 Å, b = 9.971 Å, c = 15.337 Å, β = 90.45 °
K ×4; neighbours 8 Br at 3.16–3.86 Å, 2 O at 3.27–3.44 Å
K ×4; neighbours 8 Br at 3.19–3.88 Å, 2 O at 3.24–3.45 Å
K ×4; neighbours 2 O at 2.90–3.27 Å, 7 Br at 3.25–3.55 Å
K ×4; neighbours 2 O at 2.66–3.31 Å, 8 Br at 3.27–4.07 Å
Rh ×1; neighbours 6 Br at 2.48 Å
Rh ×1; neighbours 6 Br at 2.47 Å
Rh ×2; neighbours 6 Br at 2.43–2.56 Å
Rh ×2; neighbours 5 Br at 2.43–2.48 Å
Br ×2; neighbours 1 Rh at 2.49 Å, 4 K at 3.43–3.49 Å
Br ×2; neighbours 1 Rh at 2.48 Å, 4 K at 3.36–3.45 Å
Br ×2; neighbours 1 Rh at 2.48 Å, 4 K at 3.19–3.25 Å
Br ×2; neighbours 1 Rh at 2.47 Å, 4 K at 3.16–3.27 Å
Br ×2; neighbours 1 Rh at 2.48 Å, 4 K at 3.26–3.55 Å
Br ×2; neighbours 1 Rh at 2.49 Å, 4 K at 3.28–3.61 Å
Br ×2; neighbours 1 Rh at 2.56 Å, 4 K at 3.45 Å
Br ×2; neighbours 1 Rh at 2.43 Å, 4 K at 3.44–3.60 Å
Br ×4; neighbours 1 Rh at 2.49 Å, 4 K at 3.26–4.07 Å
Br ×4; neighbours 1 Rh at 2.48 Å, 3 K at 3.32–3.86 Å
Br ×2; neighbours 1 Rh at 2.49 Å, 4 K at 3.29–3.42 Å
Br ×2; neighbours 1 Rh at 2.45 Å, 4 K at 3.32–3.50 Å
Br ×2; neighbours 1 Rh at 2.46 Å, 4 K at 3.33 Å
Br ×2; neighbours 1 Rh at 2.48 Å, 4 K at 3.39 Å
Br ×2; neighbours 2 O at 1.66 Å, 1 Rh at 2.43 Å
Br ×2; neighbours 2 O at 1.65 Å
O ×2; neighbours 2 O at 1.45 Å, 2 K at 3.44 Å
O ×2; neighbours 2 O at 1.44 Å, 2 K at 3.45 Å
O ×4; neighbours 1 Br at 1.65 Å, 1 K at 2.90 Å
O ×4; neighbours 1 Br at 1.66 Å, 1 K at 2.66 Å
O ×4; neighbours 2 O at 1.44 Å, 2 K at 3.27 Å
O ×4; neighbours 2 O at 1.44 Å, 2 K at 3.24–3.31 Å
Volume 1066.4 Å³ per formula unit, formation energy -2770 kJ/mol

---

### K3Sn2S3BrO3
Space group P2_1 (No. 4), 24 atoms in the conventional cell
Cell: a = 9.105 Å, b = 7.446 Å, c = 9.240 Å, β = 116.94 °
K ×2; neighbours 3 O at 2.59–2.80 Å, 1 Br at 4.05 Å
K ×2; neighbours 3 O at 2.65–3.19 Å, 2 Br at 3.18 Å
K ×2; neighbours 2 O at 2.67–2.78 Å, 2 Br at 3.21–3.37 Å
Sn ×2; neighbours 2 S at 2.53–2.55 Å
Sn ×2; neighbours 1 O at 2.11 Å, 1 Br at 2.77 Å
S ×2; neighbours 1 O at 1.62 Å, 1 Sn at 2.53 Å
S ×2; neighbours 1 O at 1.59 Å
S ×2; neighbours 1 O at 1.69 Å, 1 Sn at 2.55 Å
Br ×2; neighbours 1 Sn at 2.77 Å, 5 K at 3.18–4.05 Å
O ×2; neighbours 1 S at 1.62 Å, 3 K at 2.59–2.67 Å
O ×2; neighbours 1 S at 1.59 Å, 3 K at 2.74–3.19 Å
O ×2; neighbours 1 S at 1.69 Å, 1 Sn at 2.11 Å, 2 K at 2.80–2.86 Å
Volume 279.2 Å³ per formula unit, formation energy -1217 kJ/mol

---

### K2UBr4O4
Space group P-1 (No. 2), 11 atoms in the conventional cell
Cell: a = 6.604 Å, b = 6.612 Å, c = 7.953 Å, α = 67.40 °, β = 76.69 °, γ = 67.40 °
K ×2; neighbours 4 O at 2.84–3.36 Å, 6 Br at 3.31–3.70 Å
U ×1; neighbours 2 O at 1.79 Å, 4 Br at 2.80 Å
Br ×2; neighbours 1 U at 2.80 Å, 3 K at 3.37–3.39 Å
Br ×2; neighbours 1 U at 2.82 Å, 3 K at 3.31–3.70 Å
O ×2; neighbours 1 U at 1.79 Å, 2 K at 2.84–3.01 Å
O ×2; neighbours 1 O at 1.21 Å, 2 K at 2.89–3.36 Å
Volume 294.6 Å³ per formula unit, formation energy -1926 kJ/mol

* * *

Mixtures of solids and their lowest-energy products at 0 K

LaBr3 + Pb: no products of lower energy found
ThO2 + GeO2 = ThGeO4   -9 ± 10 kJ/mol
PdS2 + Tm2S3: no products of lower energy found
2 YF3 + 3 Sm = 2 Y + 3 SmF2   -74 ± 20 kJ/mol

* * *

Solid-state reactions, energies at 0 K

4 LaBr3 + 3 HfF4 ⟶ 4 LaF3 + 3 HfBr4
Formation energies (kcal/mol): LaBr3 −211.5; HfF4 −463.9; LaF3 −412.2; HfBr4 −169.4.
ΔE = 4×(−412.2) + 3×(−169.4) − 4×(−211.5) − 3×(−463.9) ≈ 81 ± 5 kcal/mol

3 BeSe + 2 GaBr3 ⟶ 3 BeBr2 + Ga2Se3
Formation energies (kcal/mol): BeSe −48.57; GaBr3 −89.24; BeBr2 −84.67; Ga2Se3 −85.59.
ΔE = 3×(−84.67) + 1×(−85.59) − 3×(−48.57) − 2×(−89.24) ≈ −15 ± 10 kcal/mol

Nd2O3 + Gd2Se3 ⟶ Nd2Se3 + Gd2O3
Formation energies (kcal/mol): Nd2O3 −432; Gd2Se3 −250; Nd2Se3 −254; Gd2O3 −440.
ΔE = 1×(−254) + 1×(−440) − 1×(−432) − 1×(−250) = −12 ± 7 kcal/mol

2 SrS + ZrSe2 ⟶ 2 SrSe + ZrS2
Formation energies (kcal/mol): SrS −115; ZrSe2 −105; SrSe −110; ZrS2 −121.
ΔE = 2×(−110) + 1×(−121) − 2×(−115) − 1×(−105) = −6 ± 5 kcal/mol

3 Li2Se + 2 YI3 ⟶ 6 LiI + Y2Se3
Formation energies (kcal/mol): Li2Se −100.5; YI3 −150.9; LiI −65.0; Y2Se3 −253.3.
ΔE = 6×(−65.0) + 1×(−253.3) − 3×(−100.5) − 2×(−150.9) ≈ −40 ± 12 kcal/mol

KF + AgBr ⟶ KBr + AgF
Formation energies (kcal/mol): KF −136; AgBr −22; KBr −92; AgF −49.
ΔE = 1×(−92) + 1×(−49) − 1×(−136) − 1×(−22) = 17 ± 0.7 kcal/mol

* * *

Relaxed crystal structures (±0.05 eV/atom)

K2LaBr5
Space group Pnma (No. 62), 32 atoms in the conventional cell
Cell: a = 13.220 Å, b = 9.175 Å, c = 8.363 Å
K ×8; neighbours 9 Br at 3.29–4.10 Å
La ×4; neighbours 7 Br at 2.96–3.04 Å
Br ×4; neighbours 1 La at 2.96 Å, 4 K at 3.39–3.45 Å
Br ×8; neighbours 2 La at 2.99–3.04 Å, 3 K at 3.42–4.10 Å
Br ×4; neighbours 1 La at 2.99 Å, 4 K at 3.29–3.32 Å
Br ×4; neighbours 1 La at 2.99 Å, 4 K at 3.29–3.34 Å
Volume 253.6 Å³ per formula unit, formation energy -2.175 eV/atom

---

Li6Mn3NbP6O24
Space group P1 (No. 1), 40 atoms in the conventional cell
Cell: a = 8.337 Å, b = 8.422 Å, c = 8.954 Å, α = 62.55 °, β = 89.41 °, γ = 60.34 °
Li ×1; neighbours 4 O at 1.96–2.00 Å
Li ×1; neighbours 4 O at 1.91–2.03 Å
Li ×1; neighbours 3 O at 1.98–2.01 Å
Li ×1; neighbours 4 O at 1.89–2.05 Å
Li ×1; neighbours 4 O at 1.94–2.03 Å
Li ×1; neighbours 4 O at 1.93–2.06 Å
Mn ×1; neighbours 6 O at 1.88–2.17 Å
Mn ×1; neighbours 6 O at 2.06–2.31 Å
Mn ×1; neighbours 6 O at 2.06–2.25 Å
Nb ×1; neighbours 6 O at 1.89–2.05 Å
P ×1; neighbours 4 O at 1.51–1.56 Å
P ×1; neighbours 4 O at 1.51–1.57 Å
P ×1; neighbours 4 O at 1.50–1.58 Å
P ×1; neighbours 4 O at 1.50–1.58 Å
P ×1; neighbours 4 O at 1.49–1.59 Å
P ×1; neighbours 4 O at 1.52–1.58 Å
O ×1; neighbours 1 P at 1.53 Å, 1 Li at 1.89 Å, 1 Mn at 2.06 Å
O ×1; neighbours 1 P at 1.55 Å, 2 Li at 1.98–2.00 Å, 1 Mn at 2.18 Å
O ×1; neighbours 1 P at 1.53 Å, 1 Li at 1.96 Å, 1 Mn at 2.00 Å
O ×1; neighbours 1 P at 1.55 Å, 2 Li at 1.99–2.03 Å, 1 Mn at 2.15 Å
O ×1; neighbours 1 P at 1.51 Å, 1 Li at 1.98 Å, 1 Mn at 2.12 Å
O ×1; neighbours 1 P at 1.56 Å, 1 Nb at 1.91 Å
O ×1; neighbours 1 P at 1.51 Å, 1 Mn at 1.91 Å
O ×1; neighbours 1 P at 1.53 Å, 2 Li at 2.01 Å, 1 Mn at 2.31 Å
O ×1; neighbours 1 P at 1.54 Å, 2 Li at 1.98–2.00 Å, 1 Mn at 2.31 Å
O ×1; neighbours 1 P at 1.50 Å, 1 Mn at 1.91 Å
O ×1; neighbours 1 P at 1.58 Å, 1 Li at 2.03 Å, 1 Nb at 2.05 Å
O ×1; neighbours 1 P at 1.49 Å, 1 Mn at 2.06 Å
O ×1; neighbours 1 P at 1.57 Å, 1 Nb at 1.91 Å
O ×1; neighbours 1 P at 1.50 Å, 1 Li at 1.91 Å, 1 Mn at 2.17 Å
O ×1; neighbours 1 P at 1.58 Å, 1 Nb at 1.89 Å
O ×1; neighbours 1 P at 1.51 Å, 1 Li at 1.99 Å, 1 Mn at 2.22 Å
O ×1; neighbours 1 P at 1.52 Å, 1 Li at 1.96 Å, 1 Mn at 2.10 Å
O ×1; neighbours 1 P at 1.59 Å, 1 Nb at 2.02 Å, 1 Li at 2.06 Å
O ×1; neighbours 1 P at 1.52 Å, 1 Mn at 1.88 Å
O ×1; neighbours 1 P at 1.52 Å, 1 Li at 1.93 Å, 1 Mn at 2.14 Å
O ×1; neighbours 1 P at 1.54 Å, 2 Li at 1.99–2.05 Å, 1 Mn at 2.25 Å
O ×1; neighbours 1 P at 1.58 Å, 1 Li at 2.03 Å, 1 Nb at 2.05 Å
O ×1; neighbours 1 P at 1.51 Å, 1 Li at 1.94 Å, 1 Mn at 2.06 Å
O ×1; neighbours 1 P at 1.54 Å, 2 Li at 2.01–2.06 Å, 1 Mn at 2.21 Å
Volume 465.0 Å³ per formula unit, formation energy -2.571 eV/atom

---

K3GdB2O6
Space group Pnma (No. 62), 48 atoms in the conventional cell
Cell: a = 8.897 Å, b = 7.057 Å, c = 11.066 Å
K ×4; neighbours 6 O at 2.69–3.04 Å
K ×8; neighbours 8 O at 2.58–3.09 Å
Gd ×4; neighbours 7 O at 2.31–2.41 Å
B ×4; neighbours 3 O at 1.36–1.40 Å
B ×4; neighbours 3 O at 1.38 Å
O ×8; neighbours 1 B at 1.39 Å, 1 Gd at 2.33 Å, 5 K at 3.01–3.09 Å
O ×4; neighbours 1 B at 1.38 Å, 1 Gd at 2.31 Å, 4 K at 2.71 Å
O ×4; neighbours 1 B at 1.40 Å, 2 Gd at 2.39 Å, 2 K at 2.61 Å
O ×4; neighbours 1 B at 1.36 Å, 1 Gd at 2.41 Å, 3 K at 2.58–2.69 Å
O ×4; neighbours 1 B at 1.36 Å, 1 Gd at 2.41 Å, 3 K at 2.61–2.74 Å
Volume 173.7 Å³ per formula unit, formation energy -2.763 eV/atom

---

Nd2ZnIn
Space group Fm-3m (No. 225), 16 atoms in the conventional cell
Cell: a = 7.489 Å
Nd ×8; neighbours 4 Zn at 3.24 Å, 4 In at 3.24 Å, 6 Nd at 3.74 Å
Zn ×4; neighbours 8 Nd at 3.24 Å
In ×4; neighbours 8 Nd at 3.24 Å
Volume 105.0 Å³ per formula unit, formation energy -0.480 eV/atom
Same arrangement of atoms: LiYb2Hg, Yb2PdAu, Pm2GaSn, Sr2AgCd

---

NiFeO3
Space group R-3 (No. 148), 30 atoms in the conventional cell
Cell: a = 4.933 Å, c = 13.377 Å
Fe ×6; neighbours 6 O at 1.92–2.11 Å
Ni ×6; neighbours 6 O at 1.94–1.95 Å
O ×18; neighbours 2 Fe at 1.92–2.11 Å, 2 Ni at 1.94–1.95 Å
Volume 47.0 Å³ per formula unit, formation energy -1.326 eV/atom
Same arrangement of atoms: CrFeO3, NaBiO3, CaSnO3, MgTbSe3

---

HfAu2Al
Space group Fm-3m (No. 225), 16 atoms in the conventional cell
Cell: a = 6.529 Å
Hf ×4; neighbours 8 Au at 2.83 Å, 6 Al at 3.26 Å
Al ×4; neighbours 8 Au at 2.83 Å, 6 Hf at 3.26 Å
Au ×8; neighbours 4 Al at 2.83 Å, 4 Hf at 2.83 Å, 6 Au at 3.26 Å
Volume 69.6 Å³ per formula unit, formation energy -0.499 eV/atom
Same arrangement of atoms: LiAg2Zn, Nb2TcCo, Ta2FeRu, LiPd2As

* * *

Isostructural J2LaBr5, J = K, Rb and Cs, Pnma (No. 62) (±0.03 eV per atom)

compound,a (Å),b (Å),c (Å),volume per formula unit (Å³),J–Br distance (Å),formation energy from the elements (eV per formula unit)
K2LaBr5,13.220,9.175,8.363,253.6,3.29,-17.40
Rb2LaBr5,13.515,9.382,8.509,269.7,3.38,-17.56
Cs2LaBr5,14.023,9.608,8.778,295.7,3.51,-17.80

* * *

Mixtures of solids and their lowest-energy products at 0 K

LaBr3 + SiBr4: no products of lower energy found
Pr2O3 + BeO: no products of lower energy found
MgF2 + Ir: no products of lower energy found
2 Rb2Se + 4 PdSe → Rb2Pd3Se4 + Rb2PdSe2   -183 ± 40 kJ/mol
OsTe2 + Dy2Te3: no products of lower energy found
ScBr3 + EuBr3: no products of lower energy found
3 Cs2S + 3 IrS2 → Ir + 6 CsS + Ir2S3   -83 ± 60 kJ/mol
CrBr3 + Sc → Cr + ScBr3   -323 ± 10 kJ/mol

* * *

Relaxed crystal structure (±3 kJ/mol per atom)

### LaSbS2Br2
Space group P2_1/c (No. 14), 48 atoms in the conventional cell
Cell: a = 8.744 Å, b = 9.160 Å, c = 17.205 Å, β = 104.24 °
La ×4 at 0.8862 0.3647 0.2644; neighbours 5 S at 2.96–3.12 Å, 4 Br at 3.07–3.19 Å
La ×4 at 0.6224 0.6298 0.7447; neighbours 3 S at 2.92–3.24 Å, 6 Br at 3.07–3.26 Å
Sb ×4 at 0.7724 0.6567 0.0533; neighbours 3 S at 2.40–2.48 Å
Sb ×4 at 0.2316 0.9556 0.9552; neighbours 3 S at 2.41–2.51 Å
S ×4 at 0.1631 0.5654 0.3109; neighbours 1 Sb at 2.41 Å, 3 La at 2.92–3.02 Å
S ×4 at 0.1609 0.1651 0.3028; neighbours 1 Sb at 2.40 Å, 3 La at 2.92–2.97 Å
S ×4 at 0.4260 0.3502 0.4479; neighbours 2 Sb at 2.48 Å, 1 La at 3.24 Å
S ×4 at 0.9719 0.8489 0.0511; neighbours 2 Sb at 2.48–2.51 Å, 1 La at 3.12 Å
Br ×4 at 0.6579 0.3252 0.8358; neighbours 3 La at 3.07–3.18 Å
Br ×4 at 0.4217 0.6272 0.8682; neighbours 2 La at 3.07 Å
Br ×4 at 0.3384 0.4386 0.6582; neighbours 3 La at 3.10–3.26 Å
Br ×4 at 0.0546 0.3764 0.1270; neighbours 2 La at 3.08–3.13 Å
Volume 167.0 Å³ per formula unit, formation energy −876 kJ/mol

* * *

Mixtures of solids and their lowest-energy products at 0 K

LaBr3 + ScBr3: no products of lower energy found

3 PBr5 + 5 Bi ⟶ 3 P + 5 BiBr3
Formation energies (eV): PBr5 -1.98; Bi 0.00; P 0.00; BiBr3 -2.70.
ΔE = 3×(0.00) + 5×(-2.70) − 3×(-1.98) − 5×(0.00) = -7.56 ± 0.5 eV

MoO3 + Pt: no products of lower energy found

3 MnF2 + 2 Lu ⟶ 3 Mn + 2 LuF3
Formation energies (eV): MnF2 -8.97; Lu 0.00; Mn 0.00; LuF3 -17.45.
ΔE = 3×(0.00) + 2×(-17.45) − 3×(-8.97) − 2×(0.00) = -7.99 ± 0.2 eV

* * *

Numbers of Br neighbours of La, 62 sites with Br alone

| neighbours | share |
| --- | --- |
| 8 | 27% |
| 7 | 21% |
| 6 | 19% |
| 4 | 16% |
| 9 | 13% |
| 3 | 3% |

* * *

Mixtures of solids and their lowest-energy products at 0 K

LaBr3 + Dy: no products of lower energy found

InF3 + CuF2: no products of lower energy found

P2Se5 + 5 Pb = 2 P + 5 PbSe
Formation energies (kcal/mol): P2Se5 -6.2; Pb 0.0; P 0.0; PbSe -23.4.
ΔE = 2×(0.0) + 5×(-23.4) − 1×(-6.2) − 5×(0.0) ≈ -111 ± 11 kcal/mol

CrN + Sc = Cr + ScN
Formation energies (kcal/mol): CrN -28; Sc 0; Cr 0; ScN -99.
ΔE = 1×(0) + 1×(-99) − 1×(-28) − 1×(0) = -71 ± 6 kcal/mol

3 IrS2 + 4 Er = 3 Ir + 2 Er2S3
Formation energies (kcal/mol): IrS2 -31.8; Er 0.0; Ir 0.0; Er2S3 -276.2.
ΔE = 3×(0.0) + 2×(-276.2) − 3×(-31.8) − 4×(0.0) ≈ -457 ± 10 kcal/mol

SiF4 + CF4: no products of lower energy found

CoI2 + 2 RbI = Rb2CoI4
Formation energies (kcal/mol): CoI2 -20.8; RbI -79.7; Rb2CoI4 -184.0.
ΔE = 1×(-184.0) − 1×(-20.8) − 2×(-79.7) ≈ -4 ± 1.2 kcal/mol

CuBr2 + MgBr2: no products of lower energy found